# Bond lengths by coordination number (computed)

bond: Ti(III)–Cl
neighbours: 6
average length, median (Å): 2.43
average length, middle 80% (Å): 2.38–2.43
crystals: 13
example: K3TiCl6